Relaxed crystal structure (calculated, ±0.03 eV per atom)

### MgTiWS4
Space group Imm2 (No. 44), 28 atoms in the conventional cell
Cell: a = 6.974 Å, b = 7.352 Å, c = 10.213 Å
Mg ×2; neighbours 4 S at 2.43 Å
Mg ×2; neighbours 4 S at 2.25–2.32 Å
Ti ×4; neighbours 6 S at 2.35–2.68 Å
W ×4; neighbours 6 S at 2.37–2.62 Å, 1 W at 2.76 Å
S ×4; neighbours 1 Mg at 2.43 Å, 2 Ti at 2.52 Å, 1 W at 2.56 Å
S ×4; neighbours 1 Mg at 2.32 Å, 1 Ti at 2.35 Å, 2 W at 2.37 Å
S ×4; neighbours 1 Mg at 2.25 Å, 1 W at 2.38 Å, 2 Ti at 2.38 Å
S ×4; neighbours 1 Mg at 2.44 Å, 2 W at 2.62 Å, 1 Ti at 2.68 Å
Volume 130.9 Å³ per formula unit, formation energy -8.09 eV per formula unit